Relaxed crystal structures (computed, ±0.9 kcal/mol per atom)

### Tl2PtI6
Space group P4/mnc (No. 128), 18 atoms in the conventional cell
Cell: a = 7.375 Å, c = 11.527 Å
Tl ×4 at 0.0000 0.5000 0.2500
Pt ×2 at 0.0000 0.0000 0.0000
I ×8 at 0.1991 0.3015 0.0000
I ×4 at 0.0000 0.0000 0.2309
Volume 313.5 Å³ per formula unit, formation energy -83 kcal/mol
Same arrangement of atoms: Tl2TeBr6

---

### PuI3
Space group Cmcm (No. 63), 16 atoms in the conventional cell
Cell: a = 4.259 Å, b = 13.980 Å, c = 9.864 Å
Pu ×4 at 0.0000 0.2410 0.7500
I ×8 at 0.5000 0.3537 0.9341
I ×4 at 0.0000 0.4203 0.2500
Volume 146.8 Å³ per formula unit, formation energy -137 kcal/mol

---

### Pu3I
Space group I4/mmm (No. 139), 8 atoms in the conventional cell
Cell: a = 4.537 Å, c = 10.784 Å
Pu ×4 at 0.0000 0.5000 0.2500
Pu ×2 at 0.5000 0.5000 0.0000
I ×2 at 0.5000 0.5000 0.5000
Volume 111.0 Å³ per formula unit, formation energy -10 kcal/mol

---

### PuI2
Space group P4_2/mnm (No. 136), 6 atoms in the conventional cell
Cell: a = 7.788 Å, c = 4.186 Å
Pu ×2 at 0.5000 0.5000 0.0000
I ×4 at 0.7870 0.7870 0.0000
Volume 126.9 Å³ per formula unit, formation energy -88 kcal/mol
Same arrangement of atoms: CrBr2, PuCl2, PuBr2